Crystal structure (calculated, ±3 kJ/mol per atom)

### Ba7Ca2Mn3V2O20
Space group R-3m (No. 166), 102 atoms in the conventional cell
Cell: a = 5.806 Å, c = 51.302 Å
Ba ×6 at 0.6667 0.3333 0.9446; neighbours 10 O at 2.66–2.98 Å
Ba ×6 at 0.0000 0.0000 0.8541; neighbours 12 O at 2.91–3.06 Å
Ba ×3 at 0.3333 0.6667 0.6667; neighbours 12 O at 2.77–3.35 Å
Ba ×6 at 0.0000 0.0000 0.7737; neighbours 9 O at 2.65–2.94 Å
Ca ×6 at 0.3333 0.6667 0.7411; neighbours 6 O at 2.17–2.40 Å
Mn ×6 at 0.6667 0.3333 0.7843; neighbours 6 O at 1.85–1.99 Å, 1 Mn at 2.51 Å
Mn ×3 at 0.6667 0.3333 0.8333; neighbours 6 O at 1.90 Å, 2 Mn at 2.51 Å
V ×6 at 0.0000 0.0000 0.6970; neighbours 4 O at 1.68–1.72 Å
O ×18 at 0.3720 0.1860 0.8101; neighbours 2 Mn at 1.90–1.99 Å, 4 Ba at 2.65–2.93 Å
O ×18 at 0.3607 0.1804 0.9022; neighbours 1 Mn at 1.85 Å, 1 Ca at 2.17 Å, 4 Ba at 2.66–3.06 Å
O ×6 at 0.6667 0.3333 0.9975; neighbours 1 V at 1.68 Å, 4 Ba at 2.71–3.35 Å
O ×18 at 0.6790 0.8395 0.7087; neighbours 1 V at 1.72 Å, 1 Ca at 2.40 Å, 3 Ba at 2.77–2.98 Å
Volume 499.3 Å³ per formula unit, formation energy −9500 kJ/mol

Crystal structures (±0.05 eV per atom)

Ba3Ca3Mo2N8
Space group P2_12_12_1 (No. 19), 64 atoms in the conventional cell
Cell: a = 9.595 Å, b = 10.227 Å, c = 11.726 Å
Ba ×4 at 0.0667 0.5093 0.3653
Ba ×4 at 0.4299 0.9824 0.1294
Ba ×4 at 0.3853 0.7773 0.3960
Ca ×4 at 0.7239 0.8683 0.3499
Ca ×4 at 0.7875 0.6269 0.1443
Ca ×4 at 0.1388 0.7096 0.1141
Mo ×4 at 0.0499 0.8458 0.3600
Mo ×4 at 0.4608 0.6520 0.1277
N ×4 at 0.1315 0.7473 0.4774
N ×4 at 0.3671 0.7506 0.0179
N ×4 at 0.9462 0.9842 0.4194
N ×4 at 0.5745 0.5297 0.0583
N ×4 at 0.9304 0.7388 0.2767
N ×4 at 0.5782 0.7584 0.2147
N ×4 at 0.1848 0.9068 0.2588
N ×4 at 0.3255 0.5812 0.2259
Volume 287.7 Å³ per formula unit, formation energy -15.86 eV per formula unit

Ba9Ca3Mo4N16
Space group P2_1 (No. 4), 64 atoms in the conventional cell
Cell: a = 9.963 Å, b = 10.448 Å, c = 11.937 Å, β = 90.22 °
Ba ×2 at 0.3786 0.0270 0.1469
Ba ×2 at 0.8734 0.9591 0.3578
Ba ×2 at 0.1291 0.9779 0.8530
Ba ×2 at 0.6287 0.0360 0.6469
Ba ×2 at 0.0616 0.7693 0.1148
Ba ×2 at 0.5497 0.2294 0.3866
Ba ×2 at 0.4371 0.2338 0.8828
Ba ×2 at 0.9410 0.7641 0.6172
Ba ×2 at 0.7170 0.1279 0.1096
Ca ×2 at 0.2195 0.8808 0.3987
Ca ×2 at 0.7880 0.8781 0.8934
Ca ×2 at 0.2800 0.1129 0.6017
Mo ×2 at 0.0534 0.0961 0.1171
Mo ×2 at 0.5366 0.8977 0.3861
Mo ×2 at 0.4647 0.9104 0.8758
Mo ×2 at 0.9627 0.0945 0.6198
N ×2 at 0.9394 0.9920 0.0302
N ×2 at 0.4234 0.9985 0.4746
N ×2 at 0.5868 0.0143 0.9504
N ×2 at 0.0744 0.9919 0.5307
N ×2 at 0.1840 0.1652 0.0226
N ×2 at 0.6691 0.8214 0.4773
N ×2 at 0.3371 0.8525 0.9784
N ×2 at 0.8333 0.1695 0.5264
N ×2 at 0.1296 0.9920 0.2290
N ×2 at 0.6218 0.0045 0.2852
N ×2 at 0.3778 0.0111 0.7678
N ×2 at 0.8772 0.9895 0.7245
N ×2 at 0.9537 0.2272 0.1803
N ×2 at 0.4245 0.7863 0.3081
N ×2 at 0.5636 0.7790 0.8105
N ×2 at 0.0746 0.2101 0.6945
Volume 621.3 Å³ per formula unit, formation energy -31.03 eV per formula unit